# Crystal structures (computed, ±5 kJ/mol per atom)

Pr3GaFeS7
Space group P6_3 (No. 173), 24 atoms in the conventional cell
Cell: a = 9.949 Å, c = 5.973 Å
Pr ×6 at 0.2299 0.3739 0.7907
Ga ×2 at 0.6667 0.3333 0.8709
Fe ×2 at 0.0000 0.0000 0.0022
S ×6 at 0.2367 0.0929 0.7446
S ×6 at 0.0934 0.5172 0.5214
S ×2 at 0.6667 0.3333 0.4986
Volume 256.0 Å³ per formula unit, formation energy -2098 kJ/mol

Mg5Ce
Space group Pm (No. 6), 12 atoms in the conventional cell
Cell: a = 3.193 Å, b = 5.070 Å, c = 18.427 Å, β = 90.25 °
Ce ×1 at 0.9593 0.5000 0.2719
Ce ×1 at 0.9589 0.5000 0.7719
Mg ×1 at 0.9619 0.0000 0.0024
Mg ×1 at 0.4587 0.0000 0.3527
Mg ×1 at 0.4735 0.0000 0.1674
Mg ×1 at 0.4735 0.5000 0.4435
Mg ×1 at 0.9999 0.5000 0.0953
Mg ×1 at 0.9618 0.0000 0.5026
Mg ×1 at 0.4591 0.0000 0.8526
Mg ×1 at 0.4774 0.0000 0.6675
Mg ×1 at 0.4703 0.5000 0.9435
Mg ×1 at 0.0123 0.5000 0.5954
Volume 149.2 Å³ per formula unit, formation energy -19 kJ/mol

Na5Sc2Zr2SiP5O24
Space group P1 (No. 1), 117 atoms in the conventional cell
Cell: a = 8.924 Å, b = 8.931 Å, c = 22.100 Å, α = 90.11 °, β = 90.01 °, γ = 119.91 °
Na: neighbours 6 to 8 O at 2.31–3.04 Å
Zr: neighbours 6 O at 1.96–2.20 Å
Sc: neighbours 6 O at 1.99–2.18 Å
Si: neighbours 4 O at 1.60–1.64 Å
P: neighbours 4 O at 1.50–1.57 Å
O: neighbours 0 to 1 P at 1.50–1.57 Å, 0 to 1 Sc at 1.99–2.18 Å, 0 to 3 Na at 2.31–3.04 Å, 0 to 1 Zr at 1.96–2.20 Å, 0 to 1 Si at 1.60–1.64 Å
Volume 508.9 Å³ per formula unit, formation energy -11380 kJ/mol